Relaxed crystal structures (computed, ±1.2 kcal/mol per atom)

ErFe11TiN
Space group Imm2 (No. 44), 28 atoms in the conventional cell
Cell: a = 4.763 Å, b = 8.613 Å, c = 8.553 Å
Er ×2; neighbours 2 N at 2.38 Å, 19 Fe at 2.99–3.31 Å, 1 Ti at 3.18 Å
Ti ×2; neighbours 13 Fe at 2.38–2.91 Å, 1 Er at 3.18 Å
Fe ×2; neighbours 1 N at 1.92 Å, 10 Fe at 2.46–2.73 Å, 2 Er at 3.03 Å
Fe ×2; neighbours 1 N at 1.91 Å, 8 Fe at 2.48–2.68 Å, 2 Ti at 2.68 Å, 2 Er at 3.08 Å
Fe ×4; neighbours 1 N at 1.91 Å, 9 Fe at 2.44–2.73 Å, 1 Ti at 2.67 Å, 2 Er at 3.05 Å
Fe ×8; neighbours 9 Fe at 2.37–2.63 Å, 1 Ti at 2.67 Å, 2 Er at 3.21–3.31 Å
Fe ×2; neighbours 1 Ti at 2.38 Å, 12 Fe at 2.60–2.94 Å, 1 Er at 2.99 Å
Fe ×4; neighbours 11 Fe at 2.43–2.94 Å, 2 Ti at 2.91 Å, 1 Er at 3.09 Å
N ×2; neighbours 4 Fe at 1.91 Å, 2 Er at 2.38 Å
Volume 175.5 Å³ per formula unit, formation energy -50 kcal/mol

LiMn3B3O9
Space group P1 (No. 1), 32 atoms in the conventional cell
Cell: a = 5.203 Å, b = 5.649 Å, c = 11.774 Å, α = 88.31 °, β = 80.10 °, γ = 88.43 °
Li ×1; neighbours 4 O at 1.85–1.95 Å
Li ×1; neighbours 4 O at 1.86–2.34 Å
Mn ×1; neighbours 5 O at 1.89–2.04 Å
Mn ×1; neighbours 5 O at 1.85–2.07 Å
Mn ×1; neighbours 6 O at 1.83–2.64 Å
Mn ×1; neighbours 6 O at 2.06–2.38 Å
Mn ×1; neighbours 5 O at 1.90–2.16 Å
Mn ×1; neighbours 6 O at 2.12–2.40 Å
B ×1; neighbours 3 O at 1.38 Å
B ×1; neighbours 3 O at 1.35–1.39 Å
B ×1; neighbours 3 O at 1.33–1.39 Å
B ×1; neighbours 3 O at 1.32–1.42 Å
B ×1; neighbours 3 O at 1.35–1.41 Å
B ×1; neighbours 3 O at 1.36–1.40 Å
O ×1; neighbours 1 B at 1.37 Å, 2 Mn at 1.91–2.12 Å
O ×1; neighbours 1 B at 1.39 Å, 2 Mn at 1.90–2.21 Å
O ×1; neighbours 1 B at 1.38 Å, 1 Mn at 1.90 Å, 1 Li at 1.93 Å
O ×1; neighbours 1 B at 1.35 Å, 1 Mn at 1.85 Å
O ×1; neighbours 1 B at 1.38 Å, 1 Li at 1.92 Å, 2 Mn at 2.10–2.16 Å
O ×1; neighbours 1 B at 1.38 Å, 1 Li at 1.85 Å, 2 Mn at 1.97–2.22 Å
O ×1; neighbours 1 B at 1.39 Å, 2 Mn at 1.94–2.07 Å
O ×1; neighbours 1 B at 1.42 Å, 2 Mn at 1.89–2.03 Å
O ×1; neighbours 1 B at 1.33 Å, 1 Mn at 1.83 Å
O ×1; neighbours 1 B at 1.32 Å, 1 Li at 1.87 Å, 1 Mn at 2.06 Å
O ×1; neighbours 1 B at 1.39 Å, 3 Mn at 1.90–2.64 Å
O ×1; neighbours 1 B at 1.37 Å, 2 Mn at 1.91–2.16 Å
O ×1; neighbours 1 B at 1.39 Å, 2 Mn at 1.90–2.10 Å
O ×1; neighbours 1 B at 1.40 Å, 3 Mn at 1.94–2.40 Å
O ×1; neighbours 1 B at 1.35 Å, 1 Li at 1.86 Å, 1 Mn at 1.92 Å
O ×1; neighbours 1 B at 1.36 Å, 1 Li at 1.95 Å, 2 Mn at 2.15–2.30 Å
O ×1; neighbours 1 B at 1.41 Å, 2 Mn at 1.95–2.04 Å, 1 Li at 2.34 Å
O ×1; neighbours 1 B at 1.38 Å, 1 Li at 1.95 Å, 2 Mn at 2.04–2.38 Å
Volume 170.3 Å³ per formula unit, formation energy -859 kcal/mol

Li7Fe8B8O24
Space group P1 (No. 1), 47 atoms in the conventional cell
Cell: a = 5.159 Å, b = 8.895 Å, c = 9.977 Å, α = 90.35 °, β = 91.57 °, γ = 90.13 °
Li ×1; neighbours 4 O at 1.87–2.01 Å
Li ×1; neighbours 4 O at 1.91–2.03 Å
Li ×1; neighbours 4 O at 1.91–2.00 Å
Li ×1; neighbours 4 O at 1.87–2.06 Å
Li ×1; neighbours 4 O at 1.88–2.09 Å
Li ×1; neighbours 4 O at 1.90–1.99 Å
Li ×1; neighbours 4 O at 1.89–2.07 Å
Fe ×1; neighbours 5 O at 1.96–2.25 Å
Fe ×1; neighbours 5 O at 1.89–2.10 Å
Fe ×1; neighbours 5 O at 1.95–2.21 Å
Fe ×1; neighbours 5 O at 1.94–2.18 Å
Fe ×1; neighbours 5 O at 1.95–2.22 Å
Fe ×1; neighbours 5 O at 1.98–2.22 Å
Fe ×1; neighbours 5 O at 1.95–2.24 Å
Fe ×1; neighbours 5 O at 1.98–2.21 Å
B ×1; neighbours 3 O at 1.37–1.39 Å
B ×1; neighbours 3 O at 1.34–1.40 Å
B ×1; neighbours 3 O at 1.37–1.39 Å
B ×1; neighbours 3 O at 1.35–1.41 Å
B ×1; neighbours 3 O at 1.37 Å
B ×1; neighbours 3 O at 1.37 Å
B ×1; neighbours 3 O at 1.38 Å
B ×1; neighbours 3 O at 1.36–1.40 Å
O ×1; neighbours 1 B at 1.37 Å, 2 Li at 1.93–2.01 Å, 1 Fe at 1.98 Å
O ×1; neighbours 1 B at 1.39 Å, 1 Li at 1.97 Å, 2 Fe at 2.07–2.13 Å
O ×1; neighbours 1 B at 1.37 Å, 2 Li at 1.87–2.03 Å, 1 Fe at 2.01 Å
O ×1; neighbours 1 B at 1.40 Å, 2 Fe at 1.93–2.25 Å, 1 Li at 1.96 Å
O ×1; neighbours 1 B at 1.38 Å, 1 Li at 1.93 Å, 2 Fe at 2.05–2.17 Å
O ×1; neighbours 1 B at 1.41 Å, 1 Li at 1.97 Å, 2 Fe at 2.04–2.09 Å
O ×1; neighbours 1 B at 1.39 Å, 1 Li at 1.98 Å, 2 Fe at 2.08–2.10 Å
O ×1; neighbours 1 B at 1.38 Å, 1 Li at 1.94 Å, 2 Fe at 2.02–2.21 Å
O ×1; neighbours 1 B at 1.34 Å, 1 Fe at 1.95 Å, 1 Li at 2.00 Å
O ×1; neighbours 1 B at 1.38 Å, 2 Fe at 1.89–2.13 Å
O ×1; neighbours 1 B at 1.38 Å, 1 Li at 1.95 Å, 2 Fe at 2.03–2.18 Å
O ×1; neighbours 1 B at 1.38 Å, 2 Li at 1.88–2.06 Å, 1 Fe at 1.95 Å
O ×1; neighbours 1 B at 1.35 Å, 1 Li at 1.87 Å, 1 Fe at 1.95 Å
O ×1; neighbours 1 B at 1.38 Å, 1 Li at 1.88 Å, 2 Fe at 2.07–2.18 Å
O ×1; neighbours 1 B at 1.38 Å, 1 Li at 1.96 Å, 2 Fe at 2.01–2.22 Å
O ×1; neighbours 1 B at 1.37 Å, 2 Li at 1.91–2.09 Å, 1 Fe at 1.94 Å
O ×1; neighbours 1 B at 1.37 Å, 1 Li at 1.94 Å, 2 Fe at 2.03–2.24 Å
O ×1; neighbours 1 B at 1.38 Å, 1 Li at 1.94 Å, 2 Fe at 2.11–2.15 Å
O ×1; neighbours 1 B at 1.39 Å, 1 Li at 1.92 Å, 2 Fe at 1.98–2.22 Å
O ×1; neighbours 1 B at 1.36 Å, 2 Fe at 1.99–2.13 Å
O ×1; neighbours 1 B at 1.39 Å, 1 Li at 1.89 Å, 2 Fe at 2.08–2.20 Å
O ×1; neighbours 1 B at 1.38 Å, 2 Li at 1.91–1.99 Å, 1 Fe at 1.96 Å
O ×1; neighbours 1 B at 1.38 Å, 1 Li at 1.92 Å, 2 Fe at 2.06–2.21 Å
O ×1; neighbours 1 B at 1.40 Å, 2 Li at 1.90–2.07 Å, 1 Fe at 1.90 Å
Volume 457.6 Å³ per formula unit, formation energy -2418 kcal/mol

Co2PdNb4Se12
Space group P-1 (No. 2), 19 atoms in the conventional cell
Cell: a = 3.398 Å, b = 6.637 Å, c = 18.242 Å, α = 90.53 °, β = 95.24 °, γ = 104.66 °
Nb ×2; neighbours 6 Se at 2.51–2.70 Å
Nb ×2; neighbours 6 Se at 2.51–2.64 Å
Co ×2; neighbours 5 Se at 2.35–2.41 Å
Pd ×1; neighbours 4 Se at 2.43 Å
Se ×2; neighbours 3 Nb at 2.57–2.70 Å
Se ×2; neighbours 1 Pd at 2.43 Å, 2 Nb at 2.59 Å
Se ×2; neighbours 2 Co at 2.37 Å, 1 Nb at 2.51 Å
Se ×2; neighbours 2 Co at 2.40 Å, 2 Nb at 2.55–2.64 Å
Se ×2; neighbours 1 Pd at 2.44 Å, 2 Nb at 2.60 Å
Se ×2; neighbours 1 Co at 2.35 Å, 2 Nb at 2.51–2.57 Å
Volume 396.1 Å³ per formula unit, formation energy -347 kcal/mol

NSe
Space group C2/c (No. 15), 32 atoms in the conventional cell
Cell: a = 9.569 Å, b = 9.636 Å, c = 6.367 Å, β = 105.22 °
Se ×8; neighbours 2 N at 1.79 Å, 1 Se at 2.72 Å
Se ×8; neighbours 2 N at 1.79 Å, 1 Se at 2.72 Å
N ×4; neighbours 2 Se at 1.79 Å
N ×8; neighbours 2 Se at 1.79 Å
N ×4; neighbours 2 Se at 1.79 Å
Volume 35.4 Å³ per formula unit, formation energy 43 kcal/mol

Sb3TeClO6
Space group P1 (No. 1), 11 atoms in the conventional cell
Cell: a = 4.117 Å, b = 7.853 Å, c = 8.434 Å, α = 69.33 °, β = 77.40 °, γ = 76.33 °
Sb ×1; neighbours 4 O at 1.92–2.26 Å
Sb ×1; neighbours 4 O at 1.95–2.16 Å
Sb ×1; neighbours 4 O at 1.97–2.16 Å
Te ×1; neighbours 4 O at 1.86–2.34 Å
Cl ×1
O ×1; neighbours 1 Te at 1.92 Å, 2 Sb at 2.13–2.26 Å
O ×1; neighbours 2 Te at 1.95–2.34 Å, 1 Sb at 2.06 Å
O ×1; neighbours 3 Sb at 2.00–2.16 Å
O ×1; neighbours 3 Sb at 1.97–2.16 Å
O ×1; neighbours 1 Te at 1.86 Å, 1 Sb at 2.01 Å
O ×1; neighbours 2 Sb at 1.92–1.95 Å
Volume 245.2 Å³ per formula unit, formation energy -334 kcal/mol

MgFe8O8F8
Space group P1 (No. 1), 25 atoms in the conventional cell
Cell: a = 4.871 Å, b = 4.910 Å, c = 11.800 Å, α = 88.89 °, β = 88.86 °, γ = 87.07 °
Mg ×1; neighbours 3 F at 1.90–2.07 Å, 3 O at 1.94–2.18 Å
Fe ×1; neighbours 3 O at 1.96–2.05 Å, 3 F at 2.06–2.23 Å
Fe ×1; neighbours 3 O at 1.88–1.99 Å, 3 F at 1.97–2.29 Å
Fe ×1; neighbours 3 O at 1.89–1.94 Å, 3 F at 2.02–2.30 Å
Fe ×1; neighbours 3 O at 1.88–1.91 Å, 3 F at 2.05–2.45 Å
Fe ×1; neighbours 3 O at 1.87–1.91 Å, 2 F at 1.95–2.14 Å
Fe ×1; neighbours 3 O at 1.88–1.93 Å, 2 F at 2.03–2.04 Å
Fe ×1; neighbours 3 O at 1.92–2.10 Å, 3 F at 2.10–2.25 Å
Fe ×1; neighbours 3 O at 1.86–1.94 Å, 2 F at 2.00–2.07 Å
O ×1; neighbours 3 Fe at 1.86–1.94 Å
O ×1; neighbours 3 Fe at 1.88–1.91 Å
O ×1; neighbours 3 Fe at 1.91–2.10 Å, 1 Mg at 2.01 Å
O ×1; neighbours 3 Fe at 1.88–1.94 Å
O ×1; neighbours 3 Fe at 1.88–1.92 Å
O ×1; neighbours 3 Fe at 1.89–2.01 Å, 1 Mg at 1.94 Å
O ×1; neighbours 3 Fe at 1.89–1.93 Å
O ×1; neighbours 3 Fe at 1.87–2.05 Å, 1 Mg at 2.18 Å
F ×1; neighbours 2 Fe at 2.06–2.10 Å, 1 Mg at 2.07 Å
F ×1; neighbours 1 Mg at 1.90 Å, 3 Fe at 2.14–2.23 Å
F ×1; neighbours 3 Fe at 2.00–2.30 Å
F ×1; neighbours 3 Fe at 1.95–2.29 Å
F ×1; neighbours 3 Fe at 2.03–2.20 Å
F ×1; neighbours 2 Fe at 1.97–2.05 Å
F ×1; neighbours 2 Fe at 2.02–2.05 Å
F ×1; neighbours 1 Mg at 2.02 Å, 3 Fe at 2.07–2.45 Å
Volume 281.7 Å³ per formula unit, formation energy -1199 kcal/mol

Ba2MgCu4DyO8
Space group Pm (No. 6), 16 atoms in the conventional cell
Cell: a = 3.777 Å, b = 3.870 Å, c = 15.223 Å, β = 95.95 °
Ba ×1; neighbours 10 O at 2.71–3.36 Å
Ba ×1; neighbours 8 O at 2.74–2.91 Å
Dy ×1; neighbours 8 O at 2.36–2.41 Å
Mg ×1; neighbours 4 O at 1.98–2.08 Å
Cu ×1; neighbours 5 O at 1.91–2.41 Å
Cu ×1; neighbours 4 O at 1.90–1.94 Å
Cu ×1; neighbours 4 O at 1.91–2.11 Å
Cu ×1; neighbours 2 O at 1.79–1.83 Å
O ×1; neighbours 2 Cu at 1.96 Å, 2 Mg at 2.04–2.08 Å, 2 Ba at 3.12–3.36 Å
O ×1; neighbours 2 Cu at 1.83–2.11 Å, 2 Mg at 1.98 Å
O ×1; neighbours 2 Cu at 1.95 Å, 2 Dy at 2.36 Å, 2 Ba at 2.89 Å
O ×1; neighbours 2 Cu at 1.94 Å, 2 Dy at 2.39 Å, 2 Ba at 2.86 Å
O ×1; neighbours 2 Cu at 1.91 Å, 2 Dy at 2.38 Å, 2 Ba at 2.94 Å
O ×1; neighbours 2 Cu at 1.90 Å, 2 Dy at 2.41 Å, 2 Ba at 2.91 Å
O ×1; neighbours 2 Cu at 1.91–2.41 Å, 4 Ba at 2.71–2.78 Å
O ×1; neighbours 1 Cu at 1.79 Å, 4 Ba at 2.74–2.78 Å
Volume 221.3 Å³ per formula unit, formation energy -762 kcal/mol

LiC2NS2O4F6
Space group Pccn (No. 56), 64 atoms in the conventional cell
Cell: a = 5.340 Å, b = 15.877 Å, c = 9.497 Å
Li ×4 at 0.2500 0.7500 0.1647
C ×8 at 0.7419 0.9113 0.4181
S ×8 at 0.0699 0.3147 0.0706
N ×4 at 0.2500 0.2500 0.4996
O ×8 at 0.1258 0.6660 0.0279
O ×8 at 0.5004 0.2025 0.2134
F ×8 at 0.6642 0.5669 0.0451
F ×8 at 0.6195 0.5277 0.3644
F ×8 at 0.4536 0.1021 0.6644
Volume 201.3 Å³ per formula unit, formation energy -529 kcal/mol

RbAl6H20N5F24
Space group P1 (No. 1), 56 atoms in the conventional cell
Cell: a = 5.062 Å, b = 5.150 Å, c = 21.495 Å, α = 90.30 °, β = 94.16 °, γ = 90.01 °
Rb ×1 at 0.9460 0.2633 0.1931
Al ×1 at 0.5724 0.7912 0.6659
Al ×1 at 0.4841 0.2696 0.3273
Al ×1 at 0.0755 0.2863 0.6748
Al ×1 at 0.0526 0.9792 0.0079
Al ×1 at 0.9799 0.7698 0.3111
Al ×1 at 0.5522 0.4786 0.0015
H ×1 at 0.4436 0.0333 0.8903
H ×1 at 0.0489 0.6053 0.8851
H ×1 at 0.0364 0.9224 0.5436
H ×1 at 0.9776 0.4204 0.8210
H ×1 at 0.1158 0.7848 0.7826
H ×1 at 0.0969 0.9125 0.7977
H ×1 at 0.0093 0.2873 0.8921
H ×1 at 0.5886 0.8476 0.7884
H ×1 at 0.7484 0.4750 0.8744
H ×1 at 0.0080 0.7833 0.3834
H ×1 at 0.0183 0.4704 0.4743
H ×1 at 0.7109 0.2705 0.5550
H ×1 at 0.3796 0.2645 0.5552
H ×1 at 0.5225 0.3076 0.4883
H ×1 at 0.5365 0.5412 0.5439
H ×1 at 0.5247 0.4028 0.1222
H ×1 at 0.4232 0.0421 0.1621
H ×1 at 0.6031 0.7799 0.1834
H ×1 at 0.4012 0.7843 0.1171
H ×1 at 0.2732 0.7782 0.1864
N ×1 at 0.5487 0.9916 0.8521
N ×1 at 0.0245 0.7570 0.5162
N ×1 at 0.9443 0.4482 0.8677
N ×1 at 0.5373 0.3451 0.5352
N ×1 at 0.4274 0.8436 0.1626
F ×1 at 0.4554 0.4855 0.9234
F ×1 at 0.6093 0.7185 0.7561
F ×1 at 0.3336 0.0327 0.6848
F ×1 at 0.3254 0.5392 0.6644
F ×1 at 0.0551 0.2293 0.5941
F ×1 at 0.5017 0.2634 0.4035
F ×1 at 0.1083 0.9748 0.9287
F ×1 at 0.2384 0.5056 0.3016
F ×1 at 0.0948 0.3419 0.7549
F ×1 at 0.2402 0.0346 0.2984
F ×1 at 0.8237 0.0327 0.6827
F ×1 at 0.9498 0.7623 0.2268
F ×1 at 0.8174 0.5385 0.6627
F ×1 at 0.0045 0.9820 0.0875
F ×1 at 0.5436 0.8400 0.5867
F ×1 at 0.7899 0.2203 0.9917
F ×1 at 0.0182 0.2987 0.4590
F ×1 at 0.8110 0.7163 0.9940
F ×1 at 0.7156 0.5071 0.3033
F ×1 at 0.7150 0.0362 0.3000
F ×1 at 0.4263 0.3528 0.1638
F ×1 at 0.6638 0.4729 0.0852
F ×1 at 0.3037 0.2410 0.0207
F ×1 at 0.3247 0.7362 0.0241
Volume 558.9 Å³ per formula unit, formation energy -2611 kcal/mol